X3Sn, X = Ti, Zr and Hf, space group P6_3/mmc (No. 194) (calculated, machine-learned potential, ±0.05 eV/atom)

compound: Ti3Sn, Zr3Sn, Hf3Sn
a (Å): 5.883, 6.269, 6.219
c (Å): 4.747, 5.125, 5.062
volume per formula unit (Å³): 71.1, 87.2, 84.8
shortest distance from X (Å): 2.91, 3.11, 3.10
formation energy from the elements (eV/atom): -0.361, -0.435, -0.329

ASn2, A = Gd, Tb, Dy, Ho, Er, Tm and Lu, space group Cmcm (No. 63) (±5 kJ/mol per atom)

| compound | a (Å) | b (Å) | c (Å) | formation energy (kJ/mol) |
| --- | --- | --- | --- | --- |
| GdSn2 | 4.399 | 16.348 | 4.299 | -212 |
| TbSn2 | 4.392 | 16.168 | 4.288 | -210 |
| DySn2 | 4.373 | 16.144 | 4.283 | -208 |
| HoSn2 | 4.359 | 16.087 | 4.279 | -206 |
| ErSn2 | 4.343 | 16.041 | 4.270 | -203 |
| TmSn2 | 4.341 | 15.961 | 4.264 | -195 |
| LuSn2 | 4.324 | 15.841 | 4.235 | -176 |